Relaxed crystal structures (computed, ±5 kJ/mol per atom)

### BaSrZn2
Space group P4/mmm (No. 123), 4 atoms in the conventional cell
Cell: a = 5.642 Å, c = 3.940 Å
Ba ×1 at 0.0000 0.0000 0.0000; neighbours 8 Zn at 3.44 Å, 2 Ba at 3.94 Å, 4 Sr at 3.99 Å
Sr ×1 at 0.5000 0.5000 0.0000; neighbours 8 Zn at 3.44 Å, 2 Sr at 3.94 Å, 4 Ba at 3.99 Å
Zn ×2 at 0.5000 0.0000 0.5000; neighbours 4 Sr at 3.44 Å, 4 Ba at 3.44 Å
Volume 125.4 Å³ per formula unit, formation energy -55 kJ/mol
Same arrangement of atoms: SrLaTl2, CaYIn2, CaYTl2, SrMg2La

### CrFeP2
Space group Pmc2_1 (No. 26), 8 atoms in the conventional cell
Cell: a = 3.067 Å, b = 5.900 Å, c = 5.277 Å
Cr ×2 at 0.0000 0.9496 0.4958; neighbours 6 P at 2.31–2.40 Å, 4 Cr at 2.70–3.07 Å, 2 Fe at 2.79 Å
Fe ×2 at 0.5000 0.5553 0.5048; neighbours 6 P at 2.25–2.36 Å, 4 Fe at 2.72–3.07 Å, 2 Cr at 2.79 Å
P ×2 at 0.0000 0.3218 0.3118; neighbours 4 Fe at 2.30–2.35 Å, 2 Cr at 2.31–2.40 Å
P ×2 at 0.5000 0.1904 0.6876; neighbours 2 Fe at 2.25–2.36 Å, 4 Cr at 2.32–2.38 Å
Volume 47.8 Å³ per formula unit, formation energy -201 kJ/mol

### Cu3OF5
Space group P-1 (No. 2), 18 atoms in the conventional cell
Cell: a = 5.322 Å, b = 5.592 Å, c = 7.589 Å, α = 79.39 °, β = 75.00 °, γ = 73.18 °
Cu ×2 at 0.3266 0.3339 0.1647; neighbours 1 O at 1.89 Å, 5 F at 1.92–2.36 Å
Cu ×1 at 0.0000 0.0000 0.0000; neighbours 2 O at 1.89 Å, 4 F at 1.96–2.31 Å
Cu ×2 at 0.3382 0.3301 0.6659; neighbours 6 F at 1.90–2.31 Å
Cu ×1 at 0.0000 0.0000 0.5000; neighbours 4 F at 1.91 Å, 2 O at 2.35 Å
O ×2 at 0.1100 0.1125 0.1807; neighbours 3 Cu at 1.89–2.35 Å
F ×2 at 0.4497 0.4460 0.8483; neighbours 3 Cu at 1.91–2.34 Å
F ×2 at 0.0180 0.6175 0.1811; neighbours 3 Cu at 1.92–2.31 Å
F ×2 at 0.3646 0.9497 0.8466; neighbours 3 Cu at 1.92–2.30 Å
F ×2 at 0.2249 0.2186 0.4846; neighbours 3 Cu at 1.90–2.36 Å
F ×2 at 0.6941 0.2842 0.5131; neighbours 3 Cu at 1.91–2.31 Å
Volume 103.7 Å³ per formula unit, formation energy -1296 kJ/mol

### Cs2PdC2
Space group P-3m1 (No. 164), 5 atoms in the conventional cell
Cell: a = 5.572 Å, c = 5.306 Å
Cs ×2 at 0.3333 0.6667 0.2749; neighbours 6 C at 3.27–3.70 Å, 3 Pd at 3.53 Å, 14 Cs at 4.01–5.57 Å
Pd ×1 at 0.0000 0.0000 0.0000; neighbours 2 C at 2.02 Å, 6 Cs at 3.53 Å
C ×2 at 0.0000 0.0000 0.6187; neighbours 1 C at 1.26 Å, 1 Pd at 2.02 Å, 6 Cs at 3.27–3.70 Å
Volume 142.7 Å³ per formula unit, formation energy -25 kJ/mol
Same arrangement of atoms: Rb2PtC2, Rb2PdC2, Cs2PtC2

### EuTa3O9
Space group C2/m (No. 12), 52 atoms in the conventional cell
Cell: a = 16.528 Å, b = 5.501 Å, c = 9.601 Å, β = 125.09 °
Eu ×4 at 0.1725 0.5000 0.5012; neighbours 12 O at 2.47–2.84 Å
Ta ×4 at 0.5761 0.5000 0.2422; neighbours 6 O at 1.90–2.04 Å
Ta ×4 at 0.4162 0.0000 0.2521; neighbours 6 O at 1.95–1.97 Å
Ta ×4 at 0.7475 0.0000 0.2353; neighbours 6 O at 1.88–2.09 Å
O ×8 at 0.6750 0.7504 0.2756; neighbours 2 Ta at 2.00–2.02 Å, 2 Eu at 2.58 Å
O ×8 at 0.5121 0.2385 0.2738; neighbours 2 Ta at 1.91–1.97 Å, 1 Eu at 2.62 Å
O ×8 at 0.8359 0.2608 0.2733; neighbours 2 Ta at 1.93–1.96 Å, 1 Eu at 2.60 Å
O ×2 at 0.5000 0.5000 0.0000; neighbours 2 Ta at 1.90 Å
O ×4 at 0.3348 0.0000 0.0044; neighbours 2 Ta at 1.88–1.95 Å
O ×4 at 0.1783 0.0000 0.5001; neighbours 2 Ta at 2.04–2.09 Å, 3 Eu at 2.47–2.75 Å
O ×2 at 0.5000 0.0000 0.5000; neighbours 2 Ta at 1.95 Å, 2 Eu at 2.84 Å
Volume 178.6 Å³ per formula unit, formation energy -3973 kJ/mol

### YFe2O4
Space group C2/c (No. 15), 28 atoms in the conventional cell
Cell: a = 7.773 Å, b = 9.757 Å, c = 5.602 Å, β = 132.51 °
Y ×4 at 0.0000 0.1261 0.7500; neighbours 8 O at 2.35–2.43 Å
Fe ×4 at 0.0000 0.5000 0.0000; neighbours 4 O at 1.98–2.03 Å
Fe ×4 at 0.2500 0.2500 0.5000; neighbours 4 O at 1.84–1.88 Å
O ×8 at 0.2926 0.5744 0.9086; neighbours 2 Fe at 1.88–1.98 Å, 2 Y at 2.36–2.43 Å
O ×8 at 0.8363 0.3182 0.7880; neighbours 2 Fe at 1.84–2.03 Å, 2 Y at 2.35 Å
Volume 78.3 Å³ per formula unit, formation energy -1584 kJ/mol

### K2DyCl5
Space group Pnma (No. 62), 32 atoms in the conventional cell
Cell: a = 12.486 Å, b = 8.507 Å, c = 7.832 Å
K ×8 at 0.6715 0.9943 0.5566; neighbours 9 Cl at 3.10–3.77 Å
Dy ×4 at 0.9950 0.2500 0.5752; neighbours 7 Cl at 2.66–2.76 Å
Cl ×4 at 0.7023 0.2500 0.8410; neighbours 1 Dy at 2.67 Å, 4 K at 3.11–3.14 Å
Cl ×4 at 0.8207 0.2500 0.3792; neighbours 1 Dy at 2.66 Å, 4 K at 3.18–3.27 Å
Cl ×4 at 0.9910 0.2500 0.9200; neighbours 1 Dy at 2.70 Å, 4 K at 3.10–3.14 Å
Cl ×8 at 0.9260 0.5440 0.6662; neighbours 2 Dy at 2.74–2.76 Å, 3 K at 3.31–3.77 Å
Volume 208.0 Å³ per formula unit, formation energy -1945 kJ/mol

### CdCl4
Space group P2_1 (No. 4), 10 atoms in the conventional cell
Cell: a = 6.600 Å, b = 5.411 Å, c = 7.203 Å, β = 90.15 °
Cd ×2 at 0.2504 0.2999 0.6363; neighbours 6 Cl at 2.57–2.65 Å
Cl ×2 at 0.5171 0.9346 0.6451; neighbours 2 Cd at 2.65 Å
Cl ×2 at 0.0159 0.1656 0.3550; neighbours 2 Cd at 2.65 Å
Cl ×2 at 0.4747 0.5558 0.8556; neighbours 1 Cd at 2.57 Å
Cl ×2 at 0.9725 0.5442 0.1441; neighbours 1 Cd at 2.57 Å
Volume 128.6 Å³ per formula unit, formation energy -205 kJ/mol


Relaxed crystal structures (±0.7 kcal/mol per atom)

Ba3PrIrRuO9
Space group P6_3mc (No. 186), 30 atoms in the conventional cell
Cell: a = 5.867 Å, c = 14.585 Å
Ba ×2 at 0.0000 0.0000 0.7497; neighbours 12 O at 2.93–2.97 Å
Ba ×2 at 0.6667 0.3333 0.0987; neighbours 12 O at 2.83–3.15 Å
Ba ×2 at 0.3333 0.6667 0.9006; neighbours 12 O at 2.83–3.18 Å
Pr ×2 at 0.0000 0.0000 0.9999; neighbours 6 O at 2.19 Å
Ir ×2 at 0.6667 0.3333 0.8340; neighbours 6 O at 1.98–2.03 Å, 1 Ru at 2.46 Å
Ru ×2 at 0.3333 0.6667 0.1650; neighbours 6 O at 1.96–2.02 Å, 1 Ir at 2.46 Å
O ×6 at 0.5083 0.0166 0.7493; neighbours 1 Ru at 2.02 Å, 1 Ir at 2.03 Å, 4 Ba at 2.83–2.93 Å
O ×6 at 0.8249 0.6498 0.5887; neighbours 1 Ru at 1.96 Å, 1 Pr at 2.20 Å, 4 Ba at 2.94–3.18 Å
O ×6 at 0.1750 0.3500 0.4128; neighbours 1 Ir at 1.98 Å, 1 Pr at 2.19 Å, 4 Ba at 2.94–3.15 Å
Volume 217.4 Å³ per formula unit, formation energy -826 kcal/mol
Same arrangement of atoms: Ba3LuIrRuO9, Ba3TmIrRuO9, Ba3NdIrRuO9, Ba3DyIrRuO9

---

Mn3Ti2Te3O16
Space group Cm (No. 8), 48 atoms in the conventional cell
Cell: a = 11.099 Å, b = 6.000 Å, c = 9.201 Å, β = 93.64 °
Ti ×2 at 0.8170 0.5000 0.4907; neighbours 6 O at 1.71–2.35 Å
Ti ×2 at 0.6315 0.0000 0.0393; neighbours 5 O at 1.70–2.06 Å
Mn ×2 at 0.6857 0.5000 0.8014; neighbours 6 O at 2.12–2.31 Å
Mn ×4 at 0.5669 0.7498 0.3110; neighbours 6 O at 2.10–2.45 Å
Te ×4 at 0.9324 0.2495 0.7790; neighbours 6 O at 1.86–2.00 Å
Te ×2 at 0.8174 0.0000 0.2832; neighbours 6 O at 1.87–1.99 Å
O ×4 at 0.8893 0.2520 0.3995; neighbours 1 Ti at 1.91 Å, 1 Te at 1.99 Å, 1 Mn at 2.18 Å
O ×2 at 0.9875 0.5000 0.6563; neighbours 2 Te at 2.00 Å, 1 Ti at 2.35 Å
O ×2 at 0.8735 0.5000 0.8970; neighbours 2 Te at 1.99 Å, 1 Mn at 2.21 Å
O ×2 at 0.5009 0.5000 0.6711; neighbours 2 Te at 1.98 Å, 1 Mn at 2.31 Å
O ×2 at 0.9666 0.0000 0.1985; neighbours 1 Te at 1.87 Å, 2 Mn at 2.10 Å
O ×4 at 0.7877 0.2756 0.6659; neighbours 1 Te at 1.86 Å, 1 Ti at 2.14 Å, 1 Mn at 2.20 Å
O ×2 at 0.8696 0.0000 0.8883; neighbours 2 Te at 1.96 Å
O ×2 at 0.6692 0.5000 0.4243; neighbours 1 Ti at 1.71 Å, 2 Mn at 2.11 Å
O ×4 at 0.7335 0.7915 0.1499; neighbours 1 Ti at 1.93 Å, 1 Te at 1.95 Å, 1 Mn at 2.45 Å
O ×2 at 0.6826 0.0000 0.3983; neighbours 1 Te at 1.89 Å, 2 Mn at 2.10 Å
O ×4 at 0.5816 0.7593 0.8880; neighbours 1 Te at 1.88 Å, 1 Ti at 2.06 Å, 1 Mn at 2.12 Å
O ×2 at 0.5154 0.0000 0.1505; neighbours 1 Ti at 1.70 Å, 2 Mn at 2.16 Å
Volume 305.8 Å³ per formula unit, formation energy -993 kcal/mol

---

Sr2SnS5
Space group P2_12_12 (No. 18), 32 atoms in the conventional cell
Cell: a = 11.609 Å, b = 15.608 Å, c = 4.070 Å
Sr ×4 at 0.7480 0.4280 0.4772; neighbours 9 S at 2.95–3.47 Å
Sr ×4 at 0.8780 0.1783 0.5111; neighbours 9 S at 2.96–3.25 Å
Sn ×4 at 0.0643 0.3690 0.0639; neighbours 5 S at 2.41–2.79 Å
S ×4 at 0.5518 0.3959 0.9841; neighbours 1 S at 2.08 Å, 4 Sr at 3.08–3.11 Å
S ×2 at 0.5000 0.0000 0.5908; neighbours 2 Sn at 2.59 Å, 2 Sr at 3.15 Å
S ×4 at 0.8668 0.3216 0.9847; neighbours 1 Sn at 2.43 Å, 4 Sr at 2.95–3.10 Å
S ×4 at 0.6159 0.2288 0.4916; neighbours 2 Sn at 2.44–2.79 Å, 3 Sr at 3.12–3.47 Å
S ×4 at 0.2509 0.4317 0.9699; neighbours 1 Sn at 2.41 Å, 4 Sr at 2.97–3.10 Å
S ×2 at 0.5000 0.5000 0.2663; neighbours 2 S at 2.08 Å, 4 Sr at 3.21–3.25 Å
Volume 184.4 Å³ per formula unit, formation energy -273 kcal/mol